Crystal structure (calculated, ±0.03 eV/atom)

### LiTi2P3O12
Space group P2_1/c (No. 14), 72 atoms in the conventional cell
Cell: a = 8.425 Å, b = 8.549 Å, c = 14.415 Å, β = 124.96 °
Li ×4 at 0.5195 0.2170 0.3213; neighbours 4 O at 1.93–1.98 Å
Ti ×4 at 0.1296 0.4736 0.8804; neighbours 6 O at 1.90–1.95 Å
Ti ×4 at 0.3560 0.0393 0.1100; neighbours 6 O at 1.85–1.98 Å
P ×4 at 0.0408 0.7492 0.0091; neighbours 4 O at 1.51–1.54 Å
P ×4 at 0.7509 0.6202 0.6482; neighbours 4 O at 1.52–1.54 Å
P ×4 at 0.4650 0.8912 0.3559; neighbours 4 O at 1.52–1.54 Å
O ×4 at 0.1206 0.1309 0.0620; neighbours 1 P at 1.53 Å, 1 Ti at 1.86 Å
O ×4 at 0.6999 0.1149 0.6296; neighbours 1 P at 1.52 Å, 1 Ti at 1.94 Å
O ×4 at 0.9790 0.3237 0.9022; neighbours 1 P at 1.51 Å, 1 Ti at 1.95 Å
O ×4 at 0.4084 0.4127 0.3340; neighbours 1 P at 1.53 Å, 1 Li at 1.98 Å, 1 Ti at 1.98 Å
O ×4 at 0.0307 0.6308 0.9274; neighbours 1 P at 1.52 Å, 1 Ti at 1.90 Å
O ×4 at 0.7903 0.7954 0.6670; neighbours 1 P at 1.52 Å, 1 Ti at 1.94 Å
O ×4 at 0.6742 0.5791 0.5252; neighbours 1 P at 1.54 Å, 1 Ti at 1.85 Å
O ×4 at 0.4182 0.0107 0.2640; neighbours 1 P at 1.54 Å, 1 Li at 1.93 Å, 1 Ti at 1.98 Å
O ×4 at 0.2389 0.8309 0.0707; neighbours 1 P at 1.54 Å, 1 Ti at 1.96 Å, 1 Li at 1.97 Å
O ×4 at 0.4917 0.7300 0.3188; neighbours 1 P at 1.54 Å, 1 Ti at 1.96 Å, 1 Li at 1.97 Å
O ×4 at 0.6544 0.9421 0.4635; neighbours 1 P at 1.52 Å, 1 Ti at 1.94 Å
O ×4 at 0.9271 0.5190 0.7260; neighbours 1 P at 1.52 Å, 1 Ti at 1.91 Å
Volume 212.7 Å³ per formula unit, formation energy -2.827 eV/atom